Crystal structures of Pb10Nb6O25 (calculated, ±30 kJ/mol)

A) P1, 617.6 Å³ per formula unit, relative energy 4.2 kJ/mol; a = 7.542 Å, b = 7.567 Å, c = 10.823 Å, α = 90.1 °, β = 90.6 °, γ = 90.0 °
   Nb: 6 O at 1.85–2.14 Å
   Pb: 4 to 7 O at 2.13–3.05 Å
   O: 0 to 2 Nb at 1.85–2.14 Å, 0 to 4 Pb at 2.13–3.05 Å
B) P1, 614.0 Å³ per formula unit, relative energy 0.0 kJ/mol; a = 7.541 Å, b = 7.555 Å, c = 10.779 Å, α = 90.7 °, β = 90.1 °, γ = 90.2 °
   Nb: 6 O at 1.84–2.15 Å
   Pb: 5 to 7 O at 2.13–3.07 Å
   O: 0 to 2 Nb at 1.84–2.15 Å, 1 to 4 Pb at 2.13–3.07 Å